## Crystal structures (calculated, ±0.7 kcal/mol per atom)

### SrB2S4
Space group R-3 (No. 148), 63 atoms in the conventional cell
Cell: a = 8.623 Å, c = 21.250 Å
Sr ×6 at 0.6667 0.3333 0.1381; neighbours 9 S at 3.13–3.54 Å
Sr ×3 at 0.6667 0.3333 0.3333; neighbours 6 S at 2.99 Å
B ×18 at 0.5167 0.6336 0.2489; neighbours 3 S at 1.79–1.81 Å
S ×18 at 0.9538 0.7188 0.0929; neighbours 1 B at 1.79 Å, 3 Sr at 2.99–3.14 Å
S ×18 at 0.3687 0.8990 0.0800; neighbours 2 B at 1.81 Å, 1 Sr at 3.54 Å
Volume 152.0 Å³ per formula unit, formation energy -179 kcal/mol

### SrB2S4
Space group P2_1/c (No. 14), 28 atoms in the conventional cell
Cell: a = 6.445 Å, b = 14.091 Å, c = 6.077 Å, β = 110.23 °
Sr ×4 at 0.6873 0.3966 0.3011; neighbours 9 S at 2.95–3.50 Å
B ×4 at 0.0337 0.4161 0.9290; neighbours 4 S at 1.88–1.97 Å
B ×4 at 0.7712 0.7273 0.3225; neighbours 4 S at 1.91–1.94 Å
S ×4 at 0.7652 0.4935 0.8535; neighbours 2 B at 1.96 Å, 3 Sr at 3.15–3.50 Å
S ×4 at 0.5840 0.7386 0.5079; neighbours 2 B at 1.92 Å, 2 Sr at 3.04–3.07 Å
S ×4 at 0.1296 0.0985 0.1666; neighbours 2 B at 1.91 Å, 2 Sr at 2.95–3.06 Å
S ×4 at 0.9684 0.1968 0.5561; neighbours 2 B at 1.88–1.91 Å, 2 Sr at 3.02–3.42 Å
Volume 129.5 Å³ per formula unit, formation energy -186 kcal/mol

### Tl3B3S10
Space group P-1 (No. 2), 32 atoms in the conventional cell
Cell: a = 6.765 Å, b = 7.627 Å, c = 13.709 Å, α = 104.30 °, β = 94.41 °, γ = 93.71 °
Tl ×2 at 0.0194 0.8857 0.7916; neighbours 9 S at 3.18–3.43 Å
Tl ×2 at 0.2491 0.4632 0.8505; neighbours 7 S at 3.14–3.36 Å
Tl ×2 at 0.6705 0.8329 0.5216; neighbours 7 S at 3.07–3.59 Å
B ×2 at 0.6318 0.0889 0.9125; neighbours 4 S at 1.91 Å
B ×2 at 0.7348 0.2872 0.7615; neighbours 4 S at 1.91–1.94 Å
B ×2 at 0.8962 0.3827 0.5859; neighbours 4 S at 1.91 Å
S ×2 at 0.0755 0.7911 0.3357; neighbours 2 B at 1.91–1.94 Å, 3 Tl at 3.33–3.42 Å
S ×2 at 0.1695 0.7366 0.1077; neighbours 2 B at 1.91 Å, 2 Tl at 3.26–3.28 Å
S ×2 at 0.3357 0.4926 0.3837; neighbours 1 B at 1.91 Å, 1 S at 2.07 Å, 2 Tl at 3.07–3.41 Å
S ×2 at 0.3030 0.4631 0.2286; neighbours 1 B at 1.91 Å, 1 S at 2.07 Å, 2 Tl at 3.27–3.36 Å
S ×2 at 0.5245 0.8436 0.2798; neighbours 1 B at 1.93 Å, 1 S at 2.07 Å, 3 Tl at 3.14–3.59 Å
S ×2 at 0.4808 0.0596 0.2162; neighbours 1 B at 1.92 Å, 1 S at 2.07 Å, 2 Tl at 3.39–3.43 Å
S ×2 at 0.5491 0.7633 0.0120; neighbours 1 B at 1.91 Å, 1 S at 2.07 Å, 2 Tl at 3.15–3.23 Å
S ×2 at 0.2308 0.0556 0.0137; neighbours 1 B at 1.91 Å, 1 S at 2.07 Å, 2 Tl at 3.18–3.22 Å
S ×2 at 0.1408 0.7415 0.5539; neighbours 1 B at 1.91 Å, 1 S at 2.09 Å, 2 Tl at 3.32–3.36 Å
S ×2 at 0.1465 0.5262 0.6233; neighbours 1 B at 1.92 Å, 1 S at 2.09 Å, 3 Tl at 3.30–3.33 Å
Volume 340.4 Å³ per formula unit, formation energy -157 kcal/mol


## Bond lengths by coordination number

| bond | neighbours | average length, median (Å) | average length, middle 80% (Å) | crystals | example |
| --- | --- | --- | --- | --- | --- |
| B–S | 3 | 1.81 | 1.80–1.83 | 40 | KBS2 |
| B–S | 4 | 1.93 | 1.91–1.95 | 20 | RbBS3 |